Relaxed crystal structure (calculated, machine-learned potential, ±0.03 eV/atom)

### NaLaS2O8
Space group P-1 (No. 2), 24 atoms in the conventional cell
Cell: a = 6.416 Å, b = 6.705 Å, c = 7.038 Å, α = 87.44 °, β = 88.23 °, γ = 77.62 °
Na ×2 at 0.4184 0.7878 0.3484
La ×2 at 0.1216 0.7282 0.8232
S ×2 at 0.8954 0.8002 0.3244
S ×2 at 0.6222 0.7022 0.8381
O ×2 at 0.0604 0.7465 0.4685
O ×2 at 0.2046 0.3722 0.7033
O ×2 at 0.8044 0.5423 0.9089
O ×2 at 0.7305 0.9800 0.3729
O ×2 at 0.5135 0.6220 0.6862
O ×2 at 0.4609 0.7627 0.9897
O ×2 at 0.9980 0.8638 0.1449
O ×2 at 0.2793 0.1291 0.2302
Volume 147.7 Å³ per formula unit, formation energy -2.370 eV/atom